Relaxed crystal structures (computed, from a machine-learned potential, ±0.05 eV/atom)

### ZnVPO5
Space group C2/c (No. 15), 32 atoms in the conventional cell
Cell: a = 7.226 Å, b = 8.065 Å, c = 7.051 Å, β = 117.92 °
V ×4 at 0.5000 0.0000 0.0000; neighbours 6 O at 1.89–2.09 Å
Zn ×4 at 0.5000 0.6854 0.2500; neighbours 5 O at 1.85–2.33 Å
P ×4 at 0.5000 0.3563 0.2500; neighbours 4 O at 1.52–1.56 Å
O ×8 at 0.4771 0.2508 0.4171; neighbours 1 P at 1.52 Å, 1 V at 2.09 Å, 1 Zn at 2.33 Å
O ×8 at 0.1833 0.0172 0.8557; neighbours 1 P at 1.56 Å, 1 Zn at 2.01 Å, 1 V at 2.03 Å
O ×4 at 0.5000 0.0854 0.7500; neighbours 1 Zn at 1.85 Å, 2 V at 1.89 Å
Volume 90.8 Å³ per formula unit, formation energy -2.413 eV/atom

### Sn2N2O
Space group P1 (No. 1), 40 atoms in the conventional cell
Cell: a = 8.447 Å, b = 8.936 Å, c = 9.038 Å, α = 109.58 °, β = 105.50 °, γ = 106.23 °
Sn ×1 at 0.0189 0.0222 0.5180; neighbours 3 N at 2.09–2.21 Å, 2 O at 2.14–2.18 Å
Sn ×1 at 0.9480 0.6748 0.7055; neighbours 4 N at 1.99–2.74 Å, 2 O at 2.12–2.18 Å
Sn ×1 at 0.7469 0.4878 0.2295; neighbours 4 N at 2.08–2.23 Å, 1 O at 2.76 Å
Sn ×1 at 0.7140 0.9659 0.6817; neighbours 5 N at 2.10–2.80 Å, 1 O at 2.11 Å
Sn ×1 at 0.5584 0.7489 0.2772; neighbours 3 O at 2.13–2.59 Å, 2 N at 2.26–2.31 Å
Sn ×1 at 0.0749 0.5990 0.0745; neighbours 3 N at 2.08–2.24 Å, 2 O at 2.08 Å
Sn ×1 at 0.2542 0.7207 0.5144; neighbours 5 N at 2.06–2.78 Å, 2 O at 2.08–2.91 Å
Sn ×1 at 0.5158 0.5173 0.5636; neighbours 4 N at 2.07–2.32 Å
Sn ×1 at 0.5276 0.9887 0.0166; neighbours 3 O at 2.05–2.90 Å, 4 N at 2.10–2.79 Å
Sn ×1 at 0.2345 0.2534 0.9866; neighbours 1 O at 2.10 Å, 2 N at 2.21–2.30 Å
Sn ×1 at 0.6944 0.6639 0.9289; neighbours 1 O at 2.02 Å, 2 N at 2.06 Å
Sn ×1 at 0.7197 0.2510 0.4754; neighbours 3 O at 2.03–2.20 Å, 3 N at 2.11–2.18 Å
Sn ×1 at 0.4806 0.2163 0.7673; neighbours 4 N at 2.04–2.17 Å, 1 O at 2.43 Å
Sn ×1 at 0.3005 0.0307 0.3424; neighbours 3 O at 2.02–2.12 Å, 2 N at 2.03–2.14 Å
Sn ×1 at 0.2320 0.4802 0.7596; neighbours 2 O at 2.02–2.26 Å, 4 N at 2.08–2.84 Å
Sn ×1 at 0.0759 0.2657 0.2676; neighbours 1 O at 2.05 Å, 2 N at 2.10–2.15 Å
N ×1 at 0.5341 0.0152 0.7928; neighbours 4 Sn at 2.04–2.78 Å
N ×1 at 0.2015 0.7794 0.7319; neighbours 1 N at 1.45 Å, 4 Sn at 1.99–2.84 Å
N ×1 at 0.5015 0.7259 0.5008; neighbours 4 Sn at 2.10–2.26 Å
N ×1 at 0.7430 0.2358 0.1457; neighbours 1 O at 1.50 Å, 2 Sn at 2.11 Å
N ×1 at 0.9557 0.7233 0.9494; neighbours 3 Sn at 2.06–2.09 Å
N ×1 at 0.0579 0.0434 0.3053; neighbours 3 Sn at 2.03–2.10 Å
N ×1 at 0.9381 0.2104 0.8809; neighbours 1 N at 1.21 Å, 2 Sn at 2.20–2.30 Å
N ×1 at 0.0198 0.5984 0.2851; neighbours 3 Sn at 2.08–2.12 Å
N ×1 at 0.5120 0.2559 0.5617; neighbours 4 Sn at 2.07–2.32 Å
N ×1 at 0.7520 0.0278 0.4841; neighbours 4 Sn at 2.11–2.31 Å
N ×1 at 0.6097 0.4564 0.9828; neighbours 3 Sn at 2.06–2.10 Å
N ×1 at 0.2486 0.4640 0.5231; neighbours 4 Sn at 2.07–2.31 Å
N ×1 at 0.3044 0.7491 0.8664; neighbours 1 N at 1.45 Å, 3 Sn at 2.09–2.74 Å
N ×1 at 0.8821 0.3233 0.8982; neighbours 1 N at 1.21 Å, 2 Sn at 2.24–2.80 Å
N ×1 at 0.7200 0.4937 0.4704; neighbours 4 Sn at 2.14–2.23 Å
N ×1 at 0.2252 0.2384 0.7351; neighbours 4 Sn at 2.08–2.21 Å
O ×1 at 0.9176 0.8814 0.6522; neighbours 3 Sn at 2.11–2.18 Å
O ×1 at 0.4776 0.1000 0.2353; neighbours 3 Sn at 2.05–2.20 Å
O ×1 at 0.6550 0.8498 0.0986; neighbours 3 Sn at 2.02–2.31 Å
O ×1 at 0.2647 0.5062 0.0243; neighbours 4 Sn at 2.08–2.59 Å
O ×1 at 0.9674 0.4293 0.6790; neighbours 3 Sn at 2.02–2.18 Å
O ×1 at 0.3246 0.8034 0.2470; neighbours 4 Sn at 2.02–2.91 Å
O ×1 at 0.8488 0.2499 0.3151; neighbours 1 N at 1.50 Å, 4 Sn at 2.03–2.90 Å
O ×1 at 0.2424 0.9531 0.5260; neighbours 4 Sn at 2.08–2.43 Å
Volume 70.7 Å³ per formula unit, formation energy -0.138 eV/atom

### InH6C3O9
Space group P2_1/c (No. 14), 76 atoms in the conventional cell
Cell: a = 10.186 Å, b = 6.538 Å, c = 11.069 Å, β = 96.23 °
In ×4 at 0.7380 0.6476 0.0274; neighbours 7 O at 2.16–2.25 Å
H ×4 at 0.8749 0.9286 0.9221; neighbours 1 O at 1.00 Å
H ×4 at 0.9924 0.8392 0.7768; neighbours 1 O at 0.97 Å
H ×4 at 0.0885 0.5850 0.3878; neighbours 1 O at 0.97 Å
H ×4 at 0.7284 0.4787 0.4194; neighbours 1 O at 0.98 Å
H ×4 at 0.4054 0.6968 0.9547; neighbours 1 O at 0.99 Å
H ×4 at 0.6371 0.3801 0.1779; neighbours 1 O at 0.99 Å
C ×4 at 0.4869 0.3388 0.3489; neighbours 2 O at 1.24–1.26 Å, 1 C at 1.55 Å
C ×4 at 0.9723 0.4422 0.9429; neighbours 2 O at 1.24 Å, 1 C at 1.53 Å
C ×4 at 0.6317 0.8276 0.2506; neighbours 2 O at 1.25 Å, 1 C at 1.55 Å
O ×4 at 0.5380 0.7827 0.0466; neighbours 1 C at 1.26 Å, 1 In at 2.25 Å
O ×4 at 0.5955 0.3976 0.3219; neighbours 1 C at 1.24 Å
O ×4 at 0.7367 0.7434 0.7188; neighbours 1 C at 1.25 Å, 1 In at 2.24 Å
O ×4 at 0.3308 0.8639 0.4025; neighbours 2 H at 0.99 Å, 1 In at 2.16 Å
O ×4 at 0.6107 0.8869 0.3541; neighbours 1 C at 1.25 Å, 1 In at 2.21 Å
O ×4 at 0.9451 0.8505 0.6141; neighbours 1 C at 1.26 Å, 1 In at 2.22 Å
O ×4 at 0.1493 0.9465 0.5854; neighbours 1 C at 1.24 Å, 1 In at 2.22 Å
O ×4 at 0.0054 0.8469 0.8651; neighbours 2 H at 0.97 Å
O ×4 at 0.2019 0.4468 0.5299; neighbours 2 H at 0.98 Å, 1 In at 2.17 Å
Volume 183.2 Å³ per formula unit, formation energy -1.278 eV/atom

### PdSiO3
Space group Pm-3m (No. 221), 5 atoms in the conventional cell
Cell: a = 3.542 Å
Si ×1 at 0.5000 0.5000 0.5000; neighbours 6 O at 1.77 Å
Pd ×1 at 0.0000 0.0000 0.0000; neighbours 12 O at 2.50 Å
O ×3 at 0.5000 0.5000 0.0000; neighbours 2 Si at 1.77 Å, 4 Pd at 2.50 Å
Volume 44.5 Å³ per formula unit, formation energy -1.359 eV/atom
Same arrangement of atoms: HgVO3, NaBeH3, CsCdCl3, Sr3PN

Relaxed crystal structures (±1.2 kcal/mol per atom)

BaEuFe4O12
Space group P4/mmm (No. 123), 18 atoms in the conventional cell
Cell: a = 5.324 Å, c = 7.470 Å
Ba ×1 at 0.0000 0.0000 0.0000; neighbours 12 O at 2.66–2.78 Å
Eu ×1 at 0.5000 0.5000 0.5000; neighbours 12 O at 2.52–2.66 Å
Fe ×4 at 0.5000 0.0000 0.7498; neighbours 6 O at 1.87–1.89 Å
O ×8 at 0.7410 0.7410 0.2657; neighbours 2 Fe at 1.89 Å, 1 Eu at 2.52 Å, 1 Ba at 2.78 Å
O ×2 at 0.5000 0.0000 0.5000; neighbours 2 Fe at 1.87 Å, 2 Eu at 2.66 Å
O ×2 at 0.5000 0.0000 0.0000; neighbours 2 Fe at 1.87 Å, 2 Ba at 2.66 Å
Volume 211.7 Å³ per formula unit, formation energy -626 kcal/mol
Same arrangement of atoms: NaSmFe4O12, SrCaNi4O12, SrCo4NdO12, BaCo4DyO12

---

ReN2O2F8
Space group Pnma (No. 62), 52 atoms in the conventional cell
Cell: a = 8.836 Å, b = 5.751 Å, c = 12.219 Å
Re ×4 at 0.2261 0.7500 0.3697; neighbours 8 F at 1.91–1.95 Å
N ×4 at 0.4891 0.7500 0.7341; neighbours 1 O at 1.06 Å
N ×4 at 0.7400 0.7500 0.4315; neighbours 1 O at 1.06 Å
O ×4 at 0.5514 0.7500 0.8085; neighbours 1 N at 1.06 Å
O ×4 at 0.1271 0.7500 0.0384; neighbours 1 N at 1.06 Å
F ×8 at 0.9004 0.9551 0.1211; neighbours 1 Re at 1.94 Å
F ×8 at 0.7805 0.4555 0.7575; neighbours 1 Re at 1.95 Å
F ×4 at 0.5187 0.7500 0.1728; neighbours 1 Re at 1.91 Å
F ×8 at 0.8599 0.9733 0.5702; neighbours 1 Re at 1.91 Å
F ×4 at 0.7788 0.7500 0.9773; neighbours 1 Re at 1.93 Å
Volume 155.2 Å³ per formula unit, formation energy -419 kcal/mol

---

KIn3
Space group Fm-3m (No. 225), 16 atoms in the conventional cell
Cell: a = 7.628 Å
K ×4 at 0.5000 0.5000 0.0000; neighbours 14 In at 3.30–3.81 Å
In ×8 at 0.2500 0.2500 0.7500; neighbours 4 In at 3.30 Å, 4 K at 3.30 Å
In ×4 at 0.0000 0.0000 0.5000; neighbours 8 In at 3.30 Å, 6 K at 3.81 Å
Volume 111.0 Å³ per formula unit, formation energy -2 kcal/mol
Same arrangement of atoms: WAs3, Li3Ag, NaMg3, Mg3Pu

---

CsH5N2
Space group Pnma (No. 62), 32 atoms in the conventional cell
Cell: a = 6.858 Å, b = 5.617 Å, c = 9.720 Å
Cs ×4 at 0.7964 0.7500 0.4468; neighbours 9 N at 2.99–4.04 Å
H ×4 at 0.7279 0.7500 0.1508; neighbours 1 N at 1.03 Å
H ×4 at 0.8770 0.7500 0.0253; neighbours 1 N at 1.02 Å
H ×4 at 0.2648 0.7500 0.7104; neighbours 1 N at 1.02 Å
H ×8 at 0.0909 0.6008 0.7801; neighbours 1 N at 1.03 Å
N ×4 at 0.8747 0.7500 0.1307; neighbours 2 H at 1.02 Å, 5 Cs at 2.99–4.04 Å
N ×4 at 0.1171 0.7500 0.7211; neighbours 3 H at 1.02 Å, 4 Cs at 3.30–3.46 Å
Volume 93.6 Å³ per formula unit, formation energy -63 kcal/mol

---

CePdSb
Space group P6_3/mmc (No. 194), 6 atoms in the conventional cell
Cell: a = 4.567 Å, c = 7.987 Å
Ce ×2 at 0.0000 0.0000 0.0000; neighbours 6 Sb at 3.31 Å, 6 Pd at 3.31 Å, 8 Ce at 3.99–4.57 Å
Sb ×2 at 0.6667 0.3333 0.2500; neighbours 3 Pd at 2.64 Å, 6 Ce at 3.31 Å
Pd ×2 at 0.6667 0.3333 0.7500; neighbours 3 Sb at 2.64 Å, 6 Ce at 3.31 Å
Volume 72.1 Å³ per formula unit, formation energy -87 kcal/mol
Same arrangement of atoms: SrAgAs, BaAgBi, PrCuSn, CeNiPt

---

K3Sn2P5S18
Space group C2/c (No. 15), 112 atoms in the conventional cell
Cell: a = 23.310 Å, b = 5.954 Å, c = 20.688 Å, β = 106.18 °
K ×8 at 0.6568 0.3788 0.1761; neighbours 9 S at 3.21–3.89 Å
K ×4 at 0.0000 0.0000 0.0000; neighbours 10 S at 3.20–3.74 Å
Sn ×8 at 0.6193 0.2436 0.3740; neighbours 6 S at 2.51–2.58 Å
P ×4 at 0.5000 0.2484 0.2500; neighbours 4 S at 2.05 Å
P ×8 at 0.6208 0.9423 0.0197; neighbours 4 S at 1.96–2.13 Å
P ×8 at 0.7466 0.3993 0.3602; neighbours 4 S at 1.96–2.13 Å
S ×8 at 0.7071 0.0921 0.0542; neighbours 2 P at 2.13 Å, 1 K at 3.51 Å
S ×8 at 0.6329 0.3864 0.4950; neighbours 1 P at 2.06 Å, 1 Sn at 2.58 Å, 2 K at 3.20–3.89 Å
S ×8 at 0.5186 0.4434 0.3353; neighbours 1 P at 2.05 Å, 1 Sn at 2.55 Å, 1 K at 3.57 Å
S ×8 at 0.7905 0.3808 0.2924; neighbours 1 P at 1.96 Å, 3 K at 3.21–3.37 Å
S ×8 at 0.8332 0.0750 0.1668; neighbours 1 P at 2.07 Å, 1 Sn at 2.52 Å, 1 K at 3.40 Å
S ×8 at 0.7231 0.0934 0.3903; neighbours 1 P at 2.05 Å, 1 Sn at 2.51 Å, 1 K at 3.67 Å
S ×8 at 0.9104 0.4002 0.0718; neighbours 1 P at 2.05 Å, 1 Sn at 2.52 Å, 1 K at 3.74 Å
S ×8 at 0.5701 0.9833 0.0800; neighbours 1 P at 1.96 Å, 3 K at 3.37–3.66 Å
S ×8 at 0.5756 0.0609 0.2592; neighbours 1 P at 2.05 Å, 1 Sn at 2.55 Å, 1 K at 3.46 Å
Volume 689.4 Å³ per formula unit, formation energy -389 kcal/mol